## Crystal structures (computed, machine-learned potential, ±0.03 eV/atom)

### SmAsO4
Space group P2_1/c (No. 14), 24 atoms in the conventional cell
Cell: a = 6.632 Å, b = 7.017 Å, c = 8.163 Å, β = 126.40 °
Sm ×4 at 0.1866 0.8499 0.7802; neighbours 9 O at 2.38–2.96 Å
As ×4 at 0.6895 0.8383 0.8026; neighbours 4 O at 1.68 Å
O ×4 at 0.6507 0.8946 0.9827; neighbours 1 As at 1.68 Å, 2 Sm at 2.38–2.50 Å
O ×4 at 0.6094 0.2876 0.8868; neighbours 1 As at 1.68 Å, 2 Sm at 2.41–2.46 Å
O ×4 at 0.8918 0.6543 0.8944; neighbours 1 As at 1.68 Å, 3 Sm at 2.45–2.96 Å
O ×4 at 0.1699 0.5050 0.7454; neighbours 1 As at 1.68 Å, 2 Sm at 2.43–2.50 Å
Volume 76.5 Å³ per formula unit, formation energy -2.682 eV/atom

### SmAsO2
Space group I-4 (No. 82), 32 atoms in the conventional cell
Cell: a = 6.937 Å, c = 11.105 Å
Sm ×8 at 0.2439 0.6077 0.6202; neighbours 6 O at 2.28–2.54 Å, 1 As at 2.96 Å
As ×8 at 0.7336 0.8765 0.6465; neighbours 2 O at 1.84–1.86 Å, 1 Sm at 2.96 Å
O ×8 at 0.0637 0.2961 0.6625; neighbours 1 As at 1.86 Å, 3 Sm at 2.28–2.54 Å
O ×8 at 0.1869 0.9277 0.9107; neighbours 1 As at 1.84 Å, 3 Sm at 2.37–2.43 Å
Volume 66.8 Å³ per formula unit, formation energy -2.285 eV/atom

### SnAsO4
Space group P1 (No. 1), 24 atoms in the conventional cell
Cell: a = 4.662 Å, b = 4.912 Å, c = 13.090 Å, α = 87.84 °, β = 80.46 °, γ = 84.18 °
Sn ×1 at 0.9400 0.7627 0.6439; neighbours 6 O at 1.99–2.17 Å
Sn ×1 at 0.2242 0.7226 0.0994; neighbours 5 O at 2.07–2.79 Å
Sn ×1 at 0.0703 0.2785 0.3539; neighbours 6 O at 1.98–2.21 Å
Sn ×1 at 0.8145 0.2308 0.8905; neighbours 6 O at 2.11–2.86 Å
As ×1 at 0.4761 0.2679 0.5655; neighbours 6 O at 1.73–1.92 Å
As ×1 at 0.6382 0.2298 0.1653; neighbours 4 O at 1.65–1.70 Å
As ×1 at 0.5355 0.7744 0.4356; neighbours 6 O at 1.72–1.92 Å
As ×1 at 0.3287 0.7195 0.8353; neighbours 4 O at 1.66–1.70 Å
O ×1 at 0.6785 0.1095 0.6545; neighbours 1 As at 1.73 Å, 1 Sn at 1.99 Å
O ×1 at 0.3865 0.4275 0.2450; neighbours 1 As at 1.69 Å, 2 Sn at 2.05–2.52 Å
O ×1 at 0.3400 0.9356 0.3464; neighbours 1 As at 1.72 Å, 1 Sn at 1.99 Å
O ×1 at 0.6758 0.6169 0.7778; neighbours 1 As at 1.70 Å, 2 Sn at 2.12–2.46 Å
O ×1 at 0.6986 0.5786 0.5459; neighbours 2 As at 1.92 Å, 1 Sn at 2.12 Å
O ×1 at 0.5680 0.9296 0.1279; neighbours 1 As at 1.65 Å, 1 Sn at 2.07 Å
O ×1 at 0.3141 0.4686 0.4589; neighbours 2 As at 1.89 Å, 1 Sn at 2.21 Å
O ×1 at 0.3273 0.9127 0.9379; neighbours 1 As at 1.67 Å, 3 Sn at 2.28–2.86 Å
O ×1 at 0.2761 0.9637 0.5432; neighbours 2 As at 1.90 Å, 1 Sn at 2.17 Å
O ×1 at 0.6673 0.4273 0.0554; neighbours 1 As at 1.70 Å, 2 Sn at 2.37–2.40 Å
O ×1 at 0.7400 0.0840 0.4558; neighbours 2 As at 1.92 Å, 1 Sn at 2.14 Å
O ×1 at 0.1932 0.4343 0.8850; neighbours 1 As at 1.66 Å, 1 Sn at 2.11 Å
O ×1 at 0.2001 0.4199 0.6562; neighbours 1 As at 1.73 Å, 1 Sn at 1.99 Å
O ×1 at 0.9453 0.1640 0.2173; neighbours 1 As at 1.68 Å, 2 Sn at 2.08–2.79 Å
O ×1 at 0.8220 0.6297 0.3478; neighbours 1 As at 1.72 Å, 1 Sn at 1.98 Å
O ×1 at 0.1397 0.9118 0.7557; neighbours 1 As at 1.68 Å, 2 Sn at 2.05–2.59 Å
Volume 73.5 Å³ per formula unit, formation energy -1.509 eV/atom